# Relaxed crystal structures (calculated, machine-learned potential, ±0.7 kcal/mol per atom)

Re2Cl5O4
Space group P-1 (No. 2), 22 atoms in the conventional cell
Cell: a = 5.419 Å, b = 8.737 Å, c = 10.899 Å, α = 67.74 °, β = 80.92 °, γ = 79.71 °
Re ×2 at 0.2138 0.3992 0.3523; neighbours 3 O at 1.69–1.72 Å, 1 Cl at 2.20 Å
Re ×2 at 0.3497 0.8948 0.8101; neighbours 2 O at 1.66–2.41 Å, 4 Cl at 2.28–2.30 Å
Cl ×2 at 0.2429 0.6290 0.8860; neighbours 1 Re at 2.30 Å
Cl ×2 at 0.6073 0.8031 0.9772; neighbours 1 Re at 2.28 Å
Cl ×2 at 0.7781 0.0671 0.3904; neighbours 1 Re at 2.28 Å
Cl ×2 at 0.0375 0.6327 0.2104; neighbours 1 Re at 2.20 Å
Cl ×2 at 0.4215 0.8882 0.2975; neighbours 1 Re at 2.28 Å
O ×2 at 0.9884 0.6685 0.5089; neighbours 1 Re at 1.69 Å
O ×2 at 0.7066 0.7531 0.7166; neighbours 2 Re at 1.72–2.41 Å
O ×2 at 0.0999 0.9883 0.8754; neighbours 1 Re at 1.66 Å
O ×2 at 0.4765 0.4373 0.3952; neighbours 1 Re at 1.69 Å
Volume 233.8 Å³ per formula unit, formation energy −273 kcal/mol

---

Re4Cl8O9
Space group P-1 (No. 2), 21 atoms in the conventional cell
Cell: a = 5.883 Å, b = 5.993 Å, c = 12.616 Å, α = 77.40 °, β = 88.95 °, γ = 84.38 °
Re ×2 at 0.6527 0.8934 0.3892; neighbours 3 O at 1.65–2.38 Å, 3 Cl at 2.30 Å
Re ×2 at 0.3685 0.3217 0.1520; neighbours 3 O at 1.69–1.72 Å, 1 Cl at 2.20 Å
Cl ×2 at 0.2252 0.0938 0.0605; neighbours 1 Re at 2.20 Å
Cl ×2 at 0.1332 0.7968 0.6432; neighbours 1 Re at 2.30 Å
Cl ×2 at 0.6546 0.3027 0.6322; neighbours 1 Re at 2.30 Å
Cl ×2 at 0.7526 0.8518 0.2157; neighbours 1 Re at 2.31 Å
O ×1 at 0.5000 0.0000 0.5000; neighbours 2 Re at 1.84 Å
O ×2 at 0.1870 0.5625 0.1390; neighbours 1 Re at 1.69 Å
O ×2 at 0.6259 0.3953 0.1006; neighbours 1 Re at 1.70 Å
O ×2 at 0.6062 0.8096 0.7123; neighbours 2 Re at 1.72–2.38 Å
O ×2 at 0.8351 0.6878 0.4583; neighbours 1 Re at 1.65 Å
Volume 432.0 Å³ per formula unit, formation energy −557 kcal/mol

---

ReCl4O
Space group P2_1/c (No. 14), 48 atoms in the conventional cell
Cell: a = 12.198 Å, b = 5.602 Å, c = 18.110 Å, β = 114.09 °
Re ×4 at 0.5926 0.9037 0.4184; neighbours 1 O at 1.66 Å, 4 Cl at 2.26–2.29 Å
Re ×4 at 0.9064 0.4956 0.3325; neighbours 1 O at 1.66 Å, 4 Cl at 2.26–2.28 Å
Cl ×4 at 0.9012 0.3363 0.2153; neighbours 1 Re at 2.28 Å
Cl ×4 at 0.0937 0.1566 0.8942; neighbours 1 Re at 2.26 Å
Cl ×4 at 0.4069 0.7549 0.8540; neighbours 1 Re at 2.26 Å
Cl ×4 at 0.7192 0.3151 0.9980; neighbours 1 Re at 2.26 Å
Cl ×4 at 0.5362 0.3183 0.8188; neighbours 1 Re at 2.27 Å
Cl ×4 at 0.9664 0.7204 0.9306; neighbours 1 Re at 2.27 Å
Cl ×4 at 0.7792 0.7233 0.7530; neighbours 1 Re at 2.27 Å
Cl ×4 at 0.5916 0.7511 0.0350; neighbours 1 Re at 2.29 Å
O ×4 at 0.8210 0.1868 0.8582; neighbours 1 Re at 1.66 Å
O ×4 at 0.6806 0.7176 0.3965; neighbours 1 Re at 1.66 Å
Volume 141.2 Å³ per formula unit, formation energy −122 kcal/mol